# CaCrF5 polymorphs (computed, machine-learned potential, ±1.1 kcal/mol)

1) C2/c, 97.9 Å³ per formula unit, energy above the lowest 0.0 kcal/mol; a = 8.937 Å, b = 6.437 Å, c = 7.505 Å, β = 114.9 °
   Ca (0.000, 0.456, 0.250): 7 F at 2.20–2.46 Å
   Cr (0.500, 0.500, 0.000): 6 F at 1.86–1.94 Å
   F (0.270, 0.479, 0.382): 1 Cr at 1.86 Å, 1 Ca at 2.20 Å
   F (0.000, 0.074, 0.250): 2 Cr at 1.94 Å, 1 Ca at 2.46 Å
   F (0.012, 0.293, 0.971): 1 Cr at 1.90 Å, 2 Ca at 2.29–2.38 Å

2) P2_1/c, 96.1 Å³ per formula unit, energy above the lowest 0.3 kcal/mol; a = 5.428 Å, b = 10.065 Å, c = 7.476 Å, β = 109.8 °
   Ca (0.030, 0.020, 0.255): 7 F at 2.20–2.50 Å
   Cr (0.608, 0.754, 0.400): 6 F at 1.85–1.94 Å
   F (0.892, 0.878, 0.445): 1 Cr at 1.93 Å, 2 Ca at 2.31–2.37 Å
   F (0.854, 0.613, 0.495): 1 Cr at 1.91 Å, 2 Ca at 2.29–2.35 Å
   F (0.617, 0.396, 0.191): 1 Cr at 1.85 Å, 1 Ca at 2.20 Å
   F (0.671, 0.139, 0.138): 1 Cr at 1.85 Å, 1 Ca at 2.20 Å
   F (0.638, 0.703, 0.159): 2 Cr at 1.93 Å, 1 Ca at 2.50 Å

---

# CaCrGe2O6 polymorphs (±7 meV/atom)

A) P-1, 122.4 Å³ per formula unit, energy above the lowest 0 meV/atom
   Ca: 8 O at 2.31–2.84 Å
   Cr: 6 O at 2.04–2.40 Å
   Ge: 4 O at 1.70–1.82 Å
   O: 1 to 2 Ge at 1.70–1.82 Å, 1 to 2 Ca at 2.31–2.84 Å, 0 to 2 Cr at 2.04–2.40 Å

B) P2_1/c, 122.1 Å³ per formula unit, energy above the lowest 0 meV/atom
   Ca: 8 O at 2.31–2.80 Å
   Cr: 6 O at 2.04–2.39 Å
   Ge: 4 O at 1.70–1.81 Å
   O: 1 to 2 Ge at 1.70–1.81 Å, 1 to 2 Ca at 2.31–2.80 Å, 0 to 2 Cr at 2.04–2.39 Å

C) P2_1/c, 119.1 Å³ per formula unit, energy above the lowest 6 meV/atom
   Ca: 8 O at 2.33–3.02 Å
   Cr: 6 O at 2.01–2.43 Å
   Ge: 4 to 5 O at 1.70–2.12 Å
   O: 1 to 2 Ge at 1.70–2.12 Å, 1 to 2 Ca at 2.33–3.02 Å, 0 to 2 Cr at 2.01–2.43 Å

---

# CaCrP2O7 polymorphs (±7 kJ/mol)

A) P-1, 128.0 Å³ per formula unit, relative energy 0.0 kJ/mol
   Ca: 8 O at 2.31–2.80 Å
   Cr: 5 O at 2.03–2.38 Å
   P: 4 O at 1.50–1.61 Å
   O: 1 to 2 P at 1.50–1.61 Å, 0 to 1 Cr at 2.03–2.38 Å, 0 to 2 Ca at 2.31–2.80 Å

B) P-1, 130.3 Å³ per formula unit, relative energy 9.6 kJ/mol
   Ca: 7 O at 2.27–2.64 Å
   Cr: 5 O at 2.04–2.38 Å
   P: 4 O at 1.50–1.61 Å
   O: 1 to 2 P at 1.50–1.61 Å, 0 to 1 Cr at 2.04–2.38 Å, 0 to 2 Ca at 2.27–2.64 Å

C) P2_1/c, 130.1 Å³ per formula unit, relative energy 38.3 kJ/mol
   Ca: 7 O at 2.30–2.82 Å
   Cr: 6 O at 2.05–2.37 Å
   P: 4 O at 1.50–1.61 Å
   O: 1 to 2 P at 1.50–1.61 Å, 0 to 2 Ca at 2.30–2.82 Å, 0 to 2 Cr at 2.05–2.37 Å

---

# CaCrSi2O6 polymorphs (±1.5 kcal/mol)

A) P-1, 114.4 Å³ per formula unit, energy above the lowest 0.0 kcal/mol; a = 5.216 Å, b = 6.561 Å, c = 6.975 Å, α = 85.6 °, β = 77.7 °, γ = 79.0 °
   Ca: 8 O at 2.27–2.93 Å
   Cr: 6 O at 2.04–2.38 Å
   Si: 4 O at 1.57–1.69 Å
   O: 1 to 2 Si at 1.57–1.69 Å, 1 to 2 Ca at 2.27–2.93 Å, 0 to 2 Cr at 2.04–2.38 Å

B) Pbca, 122.0 Å³ per formula unit, energy above the lowest 8.5 kcal/mol; a = 5.398 Å, b = 18.940 Å, c = 9.546 Å
   Ca: 6 O at 2.22–2.40 Å
   Cr: 5 O at 2.00–2.43 Å
   Si: 4 O at 1.59–1.70 Å
   O: 1 to 2 Si at 1.59–1.70 Å, 0 to 1 Cr at 2.00–2.43 Å, 0 to 2 Ca at 2.22–2.40 Å

---

# CaCu polymorphs (±7 meV/atom)

A) P2_1/m, 47.7 Å³ per formula unit, energy above the lowest 0 meV/atom; a = 5.826 Å, b = 4.241 Å, c = 19.370 Å, β = 94.3 °
   Ca: 7 Cu at 3.03–3.23 Å, 10 Ca at 3.75–4.24 Å
   Cu: 2 Cu at 2.51 Å, 7 Ca at 3.03–3.23 Å
B) Pnma, 47.7 Å³ per formula unit, energy above the lowest 0 meV/atom; a = 38.600 Å, b = 4.243 Å, c = 5.826 Å
   Ca: 7 Cu at 3.03–3.23 Å, 10 Ca at 3.75–4.24 Å
   Cu: 2 Cu at 2.51 Å, 7 Ca at 3.03–3.23 Å

---

# CaCu2O4 polymorphs (±5 kJ/mol)

A) Pmmn, 79.8 Å³ per formula unit, relative energy 134.6 kJ/mol; a = 5.797 Å, b = 10.918 Å, c = 5.041 Å; origin choice 2
   Ca (0.750, 0.250, 0.354): 6 O at 2.27–2.38 Å
   Ca (0.750, 0.750, 0.035): 6 O at 2.28–2.39 Å
   Cu (0.250, 0.991, 0.005): 6 O at 1.94–2.04 Å
   Cu (0.000, 0.000, 0.500): 6 O at 1.96–2.02 Å
   O (0.250, 0.902, 0.338): 3 Cu at 1.94–1.98 Å, 1 Ca at 2.27 Å
   O (0.250, 0.090, 0.674): 3 Cu at 1.96–1.99 Å, 1 Ca at 2.28 Å
   O (0.003, 0.102, 0.166): 3 Cu at 1.98–2.04 Å, 2 Ca at 2.38 Å

B) I4_1/a, 76.1 Å³ per formula unit, relative energy 0.0 kJ/mol; a = 5.695 Å, c = 9.380 Å; origin choice 2
   Ca (0.000, 0.250, 0.625): 8 O at 2.40–2.46 Å
   Cu (0.500, 0.500, 0.500): 4 O at 1.83 Å
   O (0.640, 0.474, 0.675): 2 Cu at 1.83 Å, 2 Ca at 2.40–2.46 Å

C) C222_1, 77.7 Å³ per formula unit, relative energy 76.1 kJ/mol; a = 3.463 Å, b = 10.076 Å, c = 8.903 Å
   Ca (0.000, 0.421, 0.750): 8 O at 2.23–3.09 Å
   Cu (0.431, 0.357, 0.066): 5 O at 1.84–2.46 Å
   O (0.177, 0.235, 0.392): 3 Cu at 1.84–2.46 Å, 2 Ca at 2.31–3.09 Å
   O (0.500, 0.439, 0.250): 2 Cu at 1.85 Å, 2 Ca at 2.23 Å
   O (0.623, 0.000, 0.000): 2 Cu at 1.89 Å, 2 Ca at 2.40 Å

D) C2/m, 92.8 Å³ per formula unit, relative energy 226.0 kJ/mol; a = 11.300 Å, b = 5.925 Å, c = 7.030 Å, β = 128.0 °
   Ca (0.000, 0.500, 0.000): 6 O at 2.32–2.35 Å
   Ca (0.500, 0.000, 0.500): 6 O at 2.29–2.34 Å
   Cu (0.575, 0.500, 0.788): 3 O at 1.74–1.82 Å
   Cu (0.750, 0.750, 0.500): 4 O at 1.83 Å
   O (0.543, 0.746, 0.294): 2 Cu at 1.82–1.84 Å, 2 Ca at 2.34 Å
   O (0.247, 0.500, 0.140): 1 Cu at 1.74 Å, 1 Ca at 2.32 Å
   O (0.746, 0.000, 0.649): 2 Cu at 1.83 Å, 1 Ca at 2.29 Å